Relaxed crystal structure (calculated, from a machine-learned potential, ±3 kJ/mol per atom)

CuN2O6
Space group Pmn2_1 (No. 31), 36 atoms in the conventional cell
Cell: a = 11.016 Å, b = 5.015 Å, c = 8.175 Å
Cu ×4 at 0.7491 0.2651 0.2467; neighbours 5 O at 1.95–2.33 Å
N ×2 at 0.5000 0.2635 0.2978; neighbours 3 O at 1.22–1.27 Å
N ×4 at 0.7927 0.7268 0.4132; neighbours 3 O at 1.23–1.27 Å
N ×2 at 0.5000 0.7294 0.7096; neighbours 3 O at 1.21–1.27 Å
O ×4 at 0.4030 0.6562 0.6386; neighbours 1 N at 1.27 Å, 1 Cu at 1.95 Å
O ×4 at 0.2118 0.4794 0.4433; neighbours 1 N at 1.27 Å, 1 Cu at 1.98 Å
O ×4 at 0.5971 0.1585 0.3507; neighbours 1 N at 1.27 Å, 1 Cu at 1.95 Å
O ×2 at 0.0000 0.1439 0.3358; neighbours 1 N at 1.21 Å
O ×4 at 0.8037 0.8849 0.5314; neighbours 1 N at 1.26 Å, 1 Cu at 2.00 Å
O ×2 at 0.5000 0.4511 0.2037; neighbours 1 N at 1.22 Å
O ×4 at 0.2139 0.8102 0.2725; neighbours 1 N at 1.23 Å, 1 Cu at 2.33 Å
Volume 112.9 Å³ per formula unit, formation energy -308 kJ/mol